## Crystal structures (calculated, machine-learned potential, ±0.03 eV/atom)

Li3Ni3OF7
Space group R3m (No. 160), 42 atoms in the conventional cell
Cell: a = 5.917 Å, c = 14.303 Å
Li ×3 at 0.3333 0.6667 0.6672; neighbours 4 F at 1.91–1.95 Å
Li ×3 at 0.3333 0.6667 0.9232; neighbours 1 O at 1.85 Å, 3 F at 1.93 Å
Li ×3 at 0.3333 0.6667 0.2908; neighbours 6 F at 2.01–2.03 Å
Ni ×9 at 0.4941 0.9881 0.1214; neighbours 1 O at 1.92 Å, 5 F at 2.02–2.08 Å
O ×3 at 0.3333 0.6667 0.0528; neighbours 1 Li at 1.85 Å, 3 Ni at 1.92 Å
F ×3 at 0.3333 0.6667 0.5311; neighbours 1 Li at 1.95 Å, 3 Ni at 2.08 Å
F ×9 at 0.1756 0.8244 0.2073; neighbours 2 Li at 1.93–2.01 Å, 2 Ni at 2.04 Å
F ×9 at 0.0194 0.5097 0.3776; neighbours 2 Li at 1.91–2.03 Å, 2 Ni at 2.02 Å
Volume 144.5 Å³ per formula unit, formation energy -2.473 eV/atom
Same arrangement of atoms: Li3Mn3OF7, Li3Co3OF7

LiNi2OF3
Space group R-3m (No. 166), 42 atoms in the conventional cell
Cell: a = 5.893 Å, c = 14.902 Å
Li ×6 at 0.3333 0.6667 0.8116; neighbours 1 O at 1.89 Å, 3 F at 1.97 Å
Ni ×9 at 0.5000 0.5000 0.0000; neighbours 2 O at 1.93 Å, 4 F at 2.12 Å
Ni ×3 at 0.6667 0.3333 0.8333; neighbours 6 F at 2.00 Å
O ×6 at 0.3333 0.6667 0.9381; neighbours 1 Li at 1.89 Å, 3 Ni at 1.93 Å
F ×18 at 0.8256 0.6512 0.9118; neighbours 1 Li at 1.97 Å, 3 Ni at 2.00–2.12 Å
Volume 74.7 Å³ per formula unit, formation energy -2.121 eV/atom
Same arrangement of atoms: LiFe2OF3

Li5Ni3O5F3
Space group P1 (No. 1), 16 atoms in the conventional cell
Cell: a = 5.586 Å, b = 5.730 Å, c = 5.789 Å, α = 119.26 °, β = 118.59 °, γ = 90.42 °
Li ×1 at 0.9994 0.0008 0.5024; neighbours 2 F at 2.02–2.04 Å, 4 O at 2.12–2.14 Å
Li ×1 at 0.0083 0.9923 0.0033; neighbours 3 O at 1.94–2.12 Å, 3 F at 1.99–2.08 Å
Li ×1 at 0.0124 0.5130 0.0077; neighbours 3 O at 1.93–2.23 Å, 3 F at 1.96–2.05 Å
Li ×1 at 0.4876 0.9884 0.4788; neighbours 5 O at 2.01–2.15 Å, 1 F at 2.08 Å
Li ×1 at 0.4930 0.5084 0.0028; neighbours 3 O at 1.95–2.13 Å, 3 F at 1.99–2.07 Å
Ni ×1 at 0.4953 0.9949 0.0024; neighbours 3 O at 1.94–2.04 Å, 3 F at 2.05 Å
Ni ×1 at 0.0128 0.5126 0.5272; neighbours 5 O at 1.88–2.00 Å
Ni ×1 at 0.5001 0.4998 0.5006; neighbours 4 O at 1.87 Å, 2 F at 2.18 Å
O ×1 at 0.2522 0.7520 0.0022; neighbours 4 Li at 1.93–2.01 Å, 2 Ni at 1.94–2.00 Å
O ×1 at 0.2642 0.7336 0.5195; neighbours 3 Ni at 1.89–2.04 Å, 3 Li at 2.08–2.16 Å
O ×1 at 0.7517 0.7182 0.5007; neighbours 2 Ni at 1.87 Å, 4 Li at 2.11–2.15 Å
O ×1 at 0.2473 0.2806 0.4989; neighbours 2 Ni at 1.88 Å, 4 Li at 2.10–2.15 Å
O ×1 at 0.7365 0.2666 0.4793; neighbours 3 Ni at 1.89–2.02 Å, 3 Li at 2.10–2.23 Å
F ×1 at 0.7635 0.7529 0.0173; neighbours 4 Li at 1.96–2.04 Å, 2 Ni at 2.05–2.18 Å
F ×1 at 0.2369 0.2467 0.9832; neighbours 4 Li at 1.98–2.02 Å, 2 Ni at 2.05–2.18 Å
F ×1 at 0.7388 0.2393 0.9740; neighbours 4 Li at 2.05–2.08 Å, 1 Ni at 2.06 Å
Volume 134.7 Å³ per formula unit, formation energy -2.021 eV/atom

---

### LiNi2OF3
Space group Imm2 (No. 44), 56 atoms in the conventional cell
Cell: a = 5.795 Å, b = 12.040 Å, c = 8.386 Å
Li ×4 at 0.5000 0.6350 0.8536; neighbours 3 F at 1.85–1.93 Å, 1 O at 1.89 Å
Li ×4 at 0.0000 0.6298 0.6376; neighbours 4 F at 1.82–1.93 Å
Ni ×4 at 0.0000 0.2512 0.0113; neighbours 1 O at 1.91 Å, 5 F at 2.04 Å
Ni ×8 at 0.2424 0.6183 0.2507; neighbours 3 O at 1.95–2.08 Å, 3 F at 2.08–2.14 Å
Ni ×2 at 0.5000 0.5000 0.5183; neighbours 5 F at 1.93–2.05 Å, 1 O at 1.99 Å
Ni ×2 at 0.0000 0.5000 0.9793; neighbours 5 F at 1.94–2.05 Å, 1 O at 1.99 Å
O ×4 at 0.0000 0.2698 0.2375; neighbours 1 Li at 1.89 Å, 3 Ni at 1.91–1.95 Å
O ×2 at 0.0000 0.5000 0.2168; neighbours 5 Ni at 1.99–2.02 Å
O ×2 at 0.5000 0.5000 0.2809; neighbours 5 Ni at 1.99–2.08 Å
F ×8 at 0.7602 0.3752 0.9956; neighbours 1 Li at 1.93 Å, 3 Ni at 2.04–2.14 Å
F ×2 at 0.5000 0.5000 0.7479; neighbours 2 Li at 1.85 Å, 1 Ni at 1.93 Å
F ×8 at 0.2378 0.8741 0.0021; neighbours 1 Li at 1.90 Å, 3 Ni at 2.04–2.11 Å
F ×4 at 0.0000 0.7622 0.7675; neighbours 1 Li at 1.93 Å, 3 Ni at 2.05–2.08 Å
F ×2 at 0.0000 0.5000 0.7479; neighbours 2 Li at 1.82 Å, 1 Ni at 1.94 Å
Volume 73.1 Å³ per formula unit, formation energy -2.164 eV/atom

---

### Li5Ni2O2F5
Space group I4/mmm (No. 139), 28 atoms in the conventional cell
Cell: a = 2.879 Å, c = 28.204 Å
Li ×2 at 0.5000 0.5000 0.0000; neighbours 6 F at 1.96–2.04 Å
Li ×4 at 0.5000 0.5000 0.1396; neighbours 5 F at 1.98–2.04 Å, 1 O at 2.06 Å
Li ×4 at 0.0000 0.0000 0.0689; neighbours 6 F at 1.94–2.04 Å
Ni ×4 at 0.0000 0.0000 0.7863; neighbours 5 O at 2.04–2.08 Å, 1 F at 2.14 Å
O ×4 at 0.5000 0.5000 0.7875; neighbours 5 Ni at 2.04–2.08 Å, 1 Li at 2.06 Å
F ×2 at 0.0000 0.0000 0.0000; neighbours 6 Li at 1.94–2.04 Å
F ×4 at 0.0000 0.0000 0.1380; neighbours 5 Li at 1.95–2.04 Å, 1 Ni at 2.14 Å
F ×4 at 0.5000 0.5000 0.0693; neighbours 6 Li at 1.96–2.04 Å
Volume 116.9 Å³ per formula unit, formation energy -2.612 eV/atom
Same arrangement of atoms: Li5Co2O2F5

---

### LiNi4O4F
Space group I4/mmm (No. 139), 20 atoms in the conventional cell
Cell: a = 2.924 Å, c = 20.863 Å
Li ×2 at 0.5000 0.5000 0.5000; neighbours 4 F at 2.07 Å, 2 O at 2.07 Å
Ni ×4 at 0.0000 0.0000 0.6010; neighbours 5 O at 2.07 Å, 1 F at 2.11 Å
Ni ×4 at 0.5000 0.5000 0.6994; neighbours 6 O at 2.07–2.10 Å
O ×4 at 0.5000 0.5000 0.5994; neighbours 5 Ni at 2.07–2.09 Å, 1 Li at 2.07 Å
O ×4 at 0.0000 0.0000 0.7000; neighbours 6 Ni at 2.07–2.10 Å
F ×2 at 0.0000 0.0000 0.5000; neighbours 4 Li at 2.07 Å, 2 Ni at 2.11 Å
Volume 89.2 Å³ per formula unit, formation energy -1.581 eV/atom
Same arrangement of atoms: Cd4InAsTe4, Er4ThCN4, HfNb4CN4, CdIn4As4Te

---

### Li3NiO2F
Space group Pnnm (No. 58), 28 atoms in the conventional cell
Cell: a = 8.413 Å, b = 9.464 Å, c = 3.531 Å
Li ×4 at 0.5981 0.3383 0.0000; neighbours 1 F at 1.84 Å, 3 O at 1.89–2.12 Å
Li ×4 at 0.6419 0.5772 0.5000; neighbours 2 O at 1.89–2.19 Å, 2 F at 1.89 Å
Li ×4 at 0.6620 0.1736 0.5000; neighbours 1 F at 1.86 Å, 3 O at 1.92–1.94 Å
Ni ×4 at 0.6191 0.9002 0.0000; neighbours 3 O at 1.82–2.03 Å
O ×4 at 0.6010 0.1145 0.0000; neighbours 2 Ni at 1.86–2.03 Å, 4 Li at 1.92–2.19 Å
O ×4 at 0.6657 0.3791 0.5000; neighbours 1 Ni at 1.82 Å, 4 Li at 1.89–1.94 Å
F ×4 at 0.6194 0.6466 0.0000; neighbours 4 Li at 1.84–1.89 Å
Volume 70.3 Å³ per formula unit, formation energy -2.039 eV/atom

---

### Li4Ni7O2F14
Space group C2/m (No. 12), 54 atoms in the conventional cell
Cell: a = 10.025 Å, b = 5.967 Å, c = 10.406 Å, β = 109.37 °
Li ×4 at 0.0744 0.5000 0.7028; neighbours 4 F at 1.84–1.91 Å
Li ×4 at 0.9214 0.0000 0.7903; neighbours 1 O at 1.92 Å, 3 F at 1.92–2.04 Å
Ni ×4 at 0.7604 0.5000 0.7574; neighbours 6 F at 1.95–2.04 Å
Ni ×4 at 0.7500 0.7500 0.0000; neighbours 6 F at 1.98–2.05 Å
Ni ×4 at 0.7500 0.7500 0.5000; neighbours 2 O at 1.94 Å, 4 F at 2.10–2.13 Å
Ni ×2 at 0.5000 0.5000 0.5000; neighbours 2 O at 1.94 Å, 4 F at 2.10 Å
O ×4 at 0.6365 0.5000 0.4047; neighbours 1 Li at 1.92 Å, 3 Ni at 1.94 Å
F ×8 at 0.6409 0.7507 0.1288; neighbours 1 Li at 1.92 Å, 2 Ni at 1.95–1.99 Å
F ×4 at 0.8749 0.5000 0.6322; neighbours 1 Li at 1.89 Å, 3 Ni at 2.00–2.13 Å
F ×4 at 0.6357 0.5000 0.8777; neighbours 1 Li at 2.04 Å, 3 Ni at 2.04 Å
F ×4 at 0.3599 0.0000 0.1097; neighbours 1 Li at 1.84 Å, 2 Ni at 1.98 Å
F ×8 at 0.6330 0.2661 0.6337; neighbours 1 Li at 1.91 Å, 3 Ni at 2.04–2.10 Å
Volume 293.6 Å³ per formula unit, formation energy -2.309 eV/atom

---

### LiNi3OF5
Space group P1 (No. 1), 10 atoms in the conventional cell
Cell: a = 4.946 Å, b = 4.961 Å, c = 5.191 Å, α = 61.67 °, β = 82.31 °, γ = 74.59 °
Li ×1 at 0.5127 0.8194 0.3370; neighbours 1 O at 1.92 Å, 5 F at 1.95–2.27 Å
Ni ×1 at 0.9864 0.6460 0.6827; neighbours 1 O at 1.91 Å, 5 F at 2.02–2.10 Å
Ni ×1 at 0.9923 0.3472 0.3194; neighbours 1 O at 1.91 Å, 5 F at 2.01–2.10 Å
Ni ×1 at 0.5117 0.1674 0.6955; neighbours 1 O at 1.90 Å, 5 F at 2.04–2.10 Å
O ×1 at 0.7561 0.4404 0.6044; neighbours 3 Ni at 1.90 Å, 1 Li at 1.92 Å
F ×1 at 0.2452 0.9474 0.6168; neighbours 3 Ni at 2.04–2.10 Å, 1 Li at 2.04 Å
F ×1 at 0.7519 0.7507 0.9870; neighbours 3 Ni at 2.02–2.10 Å, 1 Li at 2.15 Å
F ×1 at 0.2419 0.2646 0.9959; neighbours 3 Ni at 2.04–2.08 Å, 1 Li at 2.27 Å
F ×1 at 0.2557 0.5604 0.3805; neighbours 1 Li at 1.96 Å, 3 Ni at 2.02–2.07 Å
F ×1 at 0.7461 0.0565 0.3808; neighbours 1 Li at 1.95 Å, 3 Ni at 2.01–2.08 Å
Volume 108.1 Å³ per formula unit, formation energy -2.098 eV/atom